# Crystal structures (calculated, ±1.2 kcal/mol per atom)

### CuN2S2O8
Space group P1 (No. 1), 52 atoms in the conventional cell
Cell: a = 9.115 Å, b = 9.244 Å, c = 9.655 Å, α = 63.00 °, β = 85.36 °, γ = 89.33 °
Cu ×1 at 0.3491 0.2632 0.5271; neighbours 4 O at 1.90–2.00 Å
Cu ×1 at 0.6436 0.7268 0.4711; neighbours 4 O at 1.89–2.00 Å
Cu ×1 at 0.1248 0.9318 0.2873; neighbours 4 O at 1.92–2.01 Å
Cu ×1 at 0.8741 0.0745 0.6692; neighbours 4 O at 1.92–1.98 Å
S ×1 at 0.4465 0.1464 0.0287; neighbours 4 O at 1.41–1.60 Å
S ×1 at 0.5392 0.8596 0.0009; neighbours 4 O at 1.41–1.60 Å
S ×1 at 0.3245 0.6310 0.4298; neighbours 4 O at 1.42–1.52 Å
S ×1 at 0.6624 0.3691 0.5661; neighbours 4 O at 1.42–1.52 Å
S ×1 at 0.1845 0.0332 0.5462; neighbours 4 O at 1.47–1.49 Å
S ×1 at 0.8124 0.9679 0.4147; neighbours 4 O at 1.47–1.49 Å
S ×1 at 0.1564 0.1779 0.9305; neighbours 4 O at 1.42–1.71 Å
S ×1 at 0.8436 0.8111 0.0064; neighbours 4 O at 1.42–1.71 Å
N ×1 at 0.1118 0.6401 0.8344
N ×1 at 0.9199 0.3818 0.1945
N ×1 at 0.5152 0.3612 0.2260; neighbours 1 O at 1.15 Å
N ×1 at 0.4347 0.5878 0.8429; neighbours 1 N at 1.10 Å
N ×1 at 0.4950 0.6843 0.7400; neighbours 1 N at 1.10 Å
N ×1 at 0.8476 0.3272 0.8544; neighbours 1 O at 1.07 Å
N ×1 at 0.1892 0.6628 0.1205; neighbours 1 O at 1.07 Å
N ×1 at 0.9959 0.4995 0.4794
O ×1 at 0.2227 0.7385 0.3094; neighbours 1 S at 1.52 Å, 1 Cu at 1.92 Å
O ×1 at 0.7769 0.2614 0.6676; neighbours 1 S at 1.52 Å, 1 Cu at 1.93 Å
O ×1 at 0.1419 0.0112 0.0546; neighbours 1 S at 1.46 Å, 1 Cu at 2.01 Å
O ×1 at 0.8800 0.9808 0.8979; neighbours 1 S at 1.46 Å, 1 Cu at 1.98 Å
O ×1 at 0.3437 0.2083 0.8944; neighbours 2 S at 1.55–1.71 Å
O ×1 at 0.6781 0.8274 0.0938; neighbours 2 S at 1.56–1.71 Å
O ×1 at 0.3754 0.1520 0.1613; neighbours 1 S at 1.41 Å
O ×1 at 0.5742 0.9595 0.8405; neighbours 1 S at 1.41 Å
O ×1 at 0.0491 0.9657 0.6501; neighbours 1 S at 1.47 Å, 1 Cu at 1.92 Å
O ×1 at 0.9408 0.0316 0.2988; neighbours 1 S at 1.47 Å, 1 Cu at 1.92 Å
O ×1 at 0.2126 0.9414 0.4570; neighbours 1 S at 1.47 Å, 1 Cu at 1.92 Å
O ×1 at 0.7892 0.0710 0.4933; neighbours 1 S at 1.47 Å, 1 Cu at 1.94 Å
O ×1 at 0.1057 0.2968 0.9771; neighbours 1 S at 1.42 Å
O ×1 at 0.8130 0.7117 0.9342; neighbours 1 S at 1.42 Å
O ×1 at 0.3131 0.0226 0.6345; neighbours 1 S at 1.48 Å, 1 Cu at 2.00 Å
O ×1 at 0.6784 0.9654 0.3385; neighbours 1 S at 1.48 Å, 1 Cu at 2.00 Å
O ×1 at 0.1230 0.1994 0.7810; neighbours 1 S at 1.42 Å
O ×1 at 0.9274 0.7474 0.1387; neighbours 1 S at 1.42 Å
O ×1 at 0.1733 0.2109 0.4447; neighbours 1 S at 1.49 Å, 1 Cu at 2.00 Å
O ×1 at 0.8293 0.7934 0.5261; neighbours 1 S at 1.49 Å, 1 Cu at 2.00 Å
O ×1 at 0.5880 0.2152 0.9641; neighbours 1 S at 1.41 Å
O ×1 at 0.4470 0.9555 0.0795; neighbours 2 S at 1.60 Å
O ×1 at 0.2669 0.5850 0.5860; neighbours 1 S at 1.42 Å
O ×1 at 0.7054 0.4332 0.4035; neighbours 1 S at 1.42 Å
O ×1 at 0.8288 0.4531 0.8176; neighbours 1 N at 1.07 Å
O ×1 at 0.1898 0.5331 0.1753; neighbours 1 N at 1.07 Å
O ×1 at 0.3398 0.4906 0.3943; neighbours 1 S at 1.49 Å, 1 Cu at 1.91 Å
O ×1 at 0.6510 0.5006 0.6161; neighbours 1 S at 1.50 Å, 1 Cu at 1.92 Å
O ×1 at 0.6191 0.3922 0.1415; neighbours 1 N at 1.15 Å
O ×1 at 0.4555 0.7135 0.0559; neighbours 1 S at 1.41 Å
O ×1 at 0.4658 0.7232 0.3842; neighbours 1 S at 1.47 Å, 1 Cu at 1.89 Å
O ×1 at 0.5246 0.2711 0.6182; neighbours 1 S at 1.47 Å, 1 Cu at 1.90 Å
Volume 180.5 Å³ per formula unit, formation energy -203 kcal/mol

---

### CuN4S2O6
Space group P1 (No. 1), 26 atoms in the conventional cell
Cell: a = 4.450 Å, b = 6.321 Å, c = 15.094 Å, α = 89.88 °, β = 85.93 °, γ = 82.45 °
Cu ×1 at 0.5333 0.5281 0.5138; neighbours 4 O at 1.94 Å, 1 N at 2.53 Å
Cu ×1 at 0.0063 0.9789 0.0073; neighbours 4 O at 1.94 Å, 1 N at 2.52 Å
S ×1 at 0.0696 0.1849 0.5348; neighbours 4 O at 1.42–1.59 Å
S ×1 at 0.4600 0.3212 0.0301; neighbours 4 O at 1.42–1.59 Å
S ×1 at 0.9852 0.7980 0.4364; neighbours 3 O at 1.49–1.70 Å
S ×1 at 0.5921 0.7045 0.9312; neighbours 3 O at 1.49–1.69 Å
N ×1 at 0.8022 0.0950 0.8082; neighbours 1 N at 1.10 Å
N ×1 at 0.7336 0.4012 0.3080; neighbours 1 N at 1.10 Å
N ×1 at 0.1761 0.9062 0.1613; neighbours 1 N at 1.10 Å, 1 Cu at 2.52 Å
N ×1 at 0.2737 0.5991 0.6672; neighbours 1 N at 1.10 Å, 1 Cu at 2.53 Å
N ×1 at 0.2513 0.8703 0.2279; neighbours 1 N at 1.10 Å
N ×1 at 0.1327 0.6191 0.7300; neighbours 1 N at 1.10 Å
N ×1 at 0.6305 0.1691 0.7649; neighbours 1 N at 1.10 Å
N ×1 at 0.6059 0.2900 0.2754; neighbours 1 N at 1.10 Å
O ×1 at 0.7151 0.1943 0.0700; neighbours 1 S at 1.47 Å, 1 Cu at 1.95 Å
O ×1 at 0.7958 0.3137 0.5750; neighbours 1 S at 1.47 Å, 1 Cu at 1.95 Å
O ×1 at 0.2579 0.7685 0.9318; neighbours 1 S at 1.49 Å, 1 Cu at 1.94 Å
O ×1 at 0.3189 0.7340 0.4376; neighbours 1 S at 1.49 Å, 1 Cu at 1.94 Å
O ×1 at 0.2666 0.3200 0.4858; neighbours 1 S at 1.46 Å, 1 Cu at 1.95 Å
O ×1 at 0.2886 0.1848 0.9804; neighbours 1 S at 1.46 Å, 1 Cu at 1.95 Å
O ×1 at 0.8417 0.7157 0.5197; neighbours 1 S at 1.49 Å, 1 Cu at 1.94 Å
O ×1 at 0.6942 0.7917 0.0143; neighbours 1 S at 1.49 Å, 1 Cu at 1.94 Å
O ×1 at 0.2119 0.0360 0.5939; neighbours 1 S at 1.42 Å
O ×1 at 0.2871 0.4711 0.0893; neighbours 1 S at 1.42 Å
O ×1 at 0.9465 0.0650 0.4549; neighbours 2 S at 1.59–1.70 Å
O ×1 at 0.6229 0.4396 0.9507; neighbours 2 S at 1.59–1.69 Å
Volume 209.9 Å³ per formula unit, formation energy -250 kcal/mol

---

### CuTh2N2O2
Space group I4/mmm (No. 139), 14 atoms in the conventional cell
Cell: a = 3.994 Å, c = 12.259 Å
Th ×4 at 0.5000 0.5000 0.1516; neighbours 4 N at 2.33 Å, 4 O at 2.73 Å
Cu ×2 at 0.5000 0.5000 0.5000; neighbours 4 O at 2.00 Å
N ×4 at 0.5000 0.0000 0.2500; neighbours 4 Th at 2.33 Å
O ×4 at 0.5000 0.0000 0.0000; neighbours 2 Cu at 2.00 Å, 4 Th at 2.73 Å
Volume 97.8 Å³ per formula unit, formation energy -323 kcal/mol
Same arrangement of atoms: CuCe2N2O2

---

### Tl5Cu2YN12O24
Space group P1 (No. 1), 88 atoms in the conventional cell
Cell: a = 10.549 Å, b = 10.815 Å, c = 11.699 Å, α = 92.16 °, β = 93.98 °, γ = 92.38 °
Y: neighbours 8 to 9 O at 2.28–2.49 Å
Tl: neighbours 3 to 9 O at 2.65–3.13 Å
Cu: neighbours 4 N at 1.99–2.05 Å
N: neighbours 2 O at 1.22–1.28 Å, 0 to 1 Cu at 1.99–2.05 Å
O: neighbours 1 N at 1.22–1.28 Å, 0 to 3 Tl at 2.65–3.13 Å, 0 to 1 Y at 2.28–2.49 Å
Volume 664.6 Å³ per formula unit, formation energy -475 kcal/mol

---

### CuOsN2
Space group P6_3/mmc (No. 194), 8 atoms in the conventional cell
Cell: a = 2.884 Å, c = 12.216 Å
Cu ×2 at 0.0000 0.0000 0.5000; neighbours 2 N at 1.87 Å
Os ×2 at 0.6667 0.3333 0.2500; neighbours 6 N at 2.04 Å
N ×4 at 0.0000 0.0000 0.6531; neighbours 1 Cu at 1.87 Å, 3 Os at 2.04 Å
Volume 44.0 Å³ per formula unit, formation energy 55 kcal/mol

---

### Cu12PdN4
Space group P4/mmm (No. 123), 17 atoms in the conventional cell
Cell: a = 7.412 Å, c = 3.924 Å
Cu ×4 at 0.2504 0.5000 0.0000; neighbours 2 N at 1.85 Å, 8 Cu at 2.60–2.68 Å
Cu ×4 at 0.2549 0.0000 0.0000; neighbours 2 N at 1.82–1.89 Å, 8 Cu at 2.60–2.72 Å, 2 Pd at 2.72 Å
Cu ×4 at 0.2541 0.2541 0.5000; neighbours 1 Pd at 2.66 Å, 8 Cu at 2.68–2.72 Å
Pd ×1 at 0.0000 0.0000 0.5000; neighbours 2 N at 1.96 Å, 12 Cu at 2.66–2.72 Å
N ×1 at 0.0000 0.0000 0.0000; neighbours 4 Cu at 1.89 Å, 2 Pd at 1.96 Å
N ×1 at 0.5000 0.5000 0.0000; neighbours 4 Cu at 1.85 Å
N ×2 at 0.0000 0.5000 0.0000; neighbours 4 Cu at 1.82–1.86 Å
Volume 215.6 Å³ per formula unit, formation energy 179 kcal/mol

---

### Cu11PdN4
Space group P4/mmm (No. 123), 32 atoms in the conventional cell
Cell: a = 7.374 Å, c = 7.689 Å
Cu ×2 at 0.0000 0.0000 0.7650; neighbours 2 N at 1.81–2.04 Å, 4 Cu at 2.51 Å
Cu ×4 at 0.0000 0.7470 0.5000; neighbours 2 N at 1.82–1.87 Å, 8 Cu at 2.57–2.75 Å
Cu ×4 at 0.5000 0.7614 0.0000; neighbours 2 N at 1.76–1.93 Å, 4 Cu at 2.59 Å
Cu ×4 at 0.5000 0.7547 0.5000; neighbours 2 N at 1.81–1.88 Å, 8 Cu at 2.57–2.84 Å, 2 Pd at 2.70 Å
Cu ×8 at 0.7590 0.7590 0.7727; neighbours 7 Cu at 2.51–2.84 Å, 1 Pd at 2.71 Å
Pd ×2 at 0.5000 0.5000 0.7515; neighbours 2 N at 1.91–1.93 Å, 8 Cu at 2.70 Å
N ×1 at 0.5000 0.5000 0.0000; neighbours 2 Pd at 1.91 Å, 4 Cu at 1.93 Å
N ×1 at 0.5000 0.5000 0.5000; neighbours 4 Cu at 1.88 Å, 2 Pd at 1.93 Å
N ×1 at 0.0000 0.0000 0.0000; neighbours 2 Cu at 1.81 Å
N ×1 at 0.0000 0.0000 0.5000; neighbours 6 Cu at 1.87–2.04 Å
N ×2 at 0.0000 0.5000 0.5000; neighbours 4 Cu at 1.81 Å
N ×2 at 0.0000 0.5000 0.0000; neighbours 2 Cu at 1.76 Å
Volume 209.0 Å³ per formula unit, formation energy 238 kcal/mol

---

### Cu3PdN
Space group Pm-3m (No. 221), 5 atoms in the conventional cell
Cell: a = 3.839 Å
Cu ×3 at 0.0000 0.5000 0.5000; neighbours 2 N at 1.92 Å, 8 Cu at 2.71 Å, 4 Pd at 2.71 Å
Pd ×1 at 0.0000 0.0000 0.0000; neighbours 12 Cu at 2.71 Å
N ×1 at 0.5000 0.5000 0.5000; neighbours 6 Cu at 1.92 Å
Volume 56.6 Å³ per formula unit, formation energy 9 kcal/mol
Same arrangement of atoms: Fe3AlB, Eu3InO, Lu3InN, Ni3ZnC

---

# Crystal structure (±0.05 eV/atom)

### Cu6PdN2
Space group P4/mmm (No. 123), 9 atoms in the conventional cell
Cell: a = 3.819 Å, c = 7.681 Å
Cu ×4; neighbours 2 N at 1.91 Å, 6 Cu at 2.70 Å, 2 Pd at 2.70 Å
Cu ×1; neighbours 2 N at 1.96 Å, 4 Pd at 2.70 Å, 8 Cu at 2.70 Å
Cu ×1; neighbours 2 N at 1.88 Å
Pd ×1; neighbours 12 Cu at 2.70 Å
N ×2; neighbours 6 Cu at 1.88–1.96 Å
Volume 112.0 Å³ per formula unit, formation energy 0.160 eV/atom